## Crystal structures of CrIr3 (calculated, from a machine-learned potential, ±3 kJ/mol)

A) R-3m, 54.3 Å³ per formula unit, energy above the lowest 56.8 kJ/mol
   Cr: 6 Ir at 2.60 Å, 6 Cr at 2.68 Å
   Ir: 3 Cr at 2.60 Å, 9 Ir at 2.68–2.75 Å
   Ir: 12 Ir at 2.68–2.75 Å

B) Pm-3m, 54.2 Å³ per formula unit, energy above the lowest 6.4 kJ/mol
   Cr: 12 Ir at 2.68 Å
   Ir: 4 Cr at 2.68 Å, 8 Ir at 2.68 Å

C) P6_3/mmc, 53.7 Å³ per formula unit, energy above the lowest 0.0 kJ/mol
   Cr: 12 Ir at 2.64–2.69 Å
   Ir: 4 Cr at 2.64–2.69 Å, 8 Ir at 2.66–2.72 Å


## Relaxed crystal structures (±5 kJ/mol per atom)

### CrIr3
Space group Pm-3m (No. 221), 4 atoms in the conventional cell
Cell: a = 3.783 Å
Cr ×1 at 0.5000 0.5000 0.5000; neighbours 12 Ir at 2.68 Å
Ir ×3 at 0.5000 0.0000 0.0000; neighbours 4 Cr at 2.68 Å, 8 Ir at 2.68 Å
Volume 54.2 Å³ per formula unit, formation energy -81 kJ/mol
Same arrangement of atoms: Ti3Cd, Pd3Cd, Zr3Tl, MnPt3

---

### Mg2Ho
Space group Fd-3m (No. 227), 24 atoms in the conventional cell, origin choice 2
Cell: a = 8.467 Å
Ho ×8 at 0.1250 0.1250 0.6250; neighbours 12 Mg at 3.51 Å, 4 Ho at 3.67 Å
Mg ×16 at 0.2500 0.0000 0.2500; neighbours 6 Mg at 2.99 Å, 6 Ho at 3.51 Å
Volume 75.9 Å³ per formula unit, formation energy -28 kJ/mol
Same arrangement of atoms: HoMn2, UMn2, HoRh2, SrPt2

---

### La9Lu11Ga12O48
Space group C2 (No. 5), 160 atoms in the conventional cell
Cell: a = 18.200 Å, b = 12.881 Å, c = 12.846 Å, β = 134.76 °
La ×2 at 0.5000 0.3756 0.5000; neighbours 8 O at 2.48–2.59 Å
La ×4 at 0.8746 0.7492 0.1232; neighbours 8 O at 2.48–2.58 Å
La ×4 at 0.2500 0.4997 0.6252; neighbours 8 O at 2.49–2.58 Å
La ×2 at 0.0000 0.3753 0.5000; neighbours 8 O at 2.47–2.59 Å
La ×2 at 0.5000 0.6248 0.0000; neighbours 8 O at 2.49–2.57 Å
La ×4 at 0.1251 0.2503 0.3751; neighbours 8 O at 2.47–2.58 Å
Lu ×4 at 0.0014 0.0007 0.7490; neighbours 6 O at 2.18–2.21 Å
Lu ×4 at 0.5005 0.0004 0.7553; neighbours 6 O at 2.17–2.21 Å
Lu ×4 at 0.2515 0.7525 0.7538; neighbours 6 O at 2.18–2.21 Å
Lu ×4 at 0.2497 0.7464 0.2482; neighbours 6 O at 2.17–2.21 Å
Lu ×4 at 0.2513 0.0010 0.8761; neighbours 8 O at 2.33–2.51 Å
Lu ×2 at 0.5000 0.1246 0.0000; neighbours 8 O at 2.35–2.52 Å
Ga ×4 at 0.2516 0.0007 0.6316; neighbours 4 O at 1.86 Å
Ga ×2 at 0.0000 0.8709 0.0000; neighbours 4 O at 1.86 Å
Ga ×2 at 0.5000 0.1251 0.5000; neighbours 4 O at 1.86 Å
Ga ×4 at 0.6250 0.7501 0.8749; neighbours 4 O at 1.86 Å
Ga ×4 at 0.7499 0.0000 0.8798; neighbours 4 O at 1.86 Å
Ga ×2 at 0.0000 0.1246 0.5000; neighbours 4 O at 1.86 Å
Ga ×2 at 0.5000 0.8794 0.0000; neighbours 4 O at 1.86 Å
Ga ×4 at 0.3748 0.2489 0.6272; neighbours 4 O at 1.85 Å
O ×4 at 0.0553 0.9654 0.1498; neighbours 1 Ga at 1.86 Å, 1 Lu at 2.20 Å, 2 La at 2.49–2.58 Å
O ×4 at 0.0559 0.5327 0.4601; neighbours 1 Ga at 1.86 Å, 1 Lu at 2.21 Å, 2 La at 2.48–2.57 Å
O ×4 at 0.0315 0.1563 0.8390; neighbours 1 Ga at 1.86 Å, 1 Lu at 2.18 Å, 2 La at 2.47–2.54 Å
O ×4 at 0.5316 0.8443 0.7256; neighbours 1 Ga at 1.86 Å, 1 Lu at 2.19 Å, 2 La at 2.47–2.56 Å
O ×4 at 0.3434 0.9432 0.6279; neighbours 1 Ga at 1.86 Å, 1 Lu at 2.19 Å, 2 La at 2.49–2.56 Å
O ×4 at 0.1566 0.0559 0.4424; neighbours 1 Ga at 1.87 Å, 1 Lu at 2.21 Å, 2 La at 2.50–2.58 Å
O ×4 at 0.4376 0.5329 0.3455; neighbours 1 Ga at 1.86 Å, 2 Lu at 2.19–2.51 Å, 1 La at 2.48 Å
O ×4 at 0.9404 0.4766 0.0291; neighbours 1 Ga at 1.86 Å, 3 Lu at 2.17–2.51 Å
O ×4 at 0.4669 0.3425 0.6597; neighbours 1 Ga at 1.86 Å, 1 Lu at 2.20 Å, 2 La at 2.49–2.55 Å
O ×4 at 0.4654 0.1562 0.7811; neighbours 1 Ga at 1.86 Å, 2 Lu at 2.20–2.44 Å, 1 La at 2.53 Å
O ×4 at 0.6589 0.0543 0.8867; neighbours 1 Ga at 1.86 Å, 2 Lu at 2.19–2.33 Å, 1 La at 2.57 Å
O ×4 at 0.3410 0.4451 0.0681; neighbours 1 Ga at 1.86 Å, 2 Lu at 2.18–2.36 Å, 1 La at 2.58 Å
O ×4 at 0.2831 0.6868 0.1251; neighbours 1 Ga at 1.86 Å, 2 Lu at 2.19–2.47 Å, 1 La at 2.48 Å
O ×4 at 0.2842 0.8139 0.9422; neighbours 1 Ga at 1.86 Å, 2 Lu at 2.19–2.48 Å, 1 La at 2.52 Å
O ×4 at 0.5944 0.2167 0.6528; neighbours 1 Ga at 1.86 Å, 1 Lu at 2.20 Å, 2 La at 2.50–2.55 Å
O ×4 at 0.4089 0.2736 0.9637; neighbours 1 Ga at 1.86 Å, 2 Lu at 2.19–2.36 Å, 1 La at 2.55 Å
O ×4 at 0.3038 0.4105 0.3254; neighbours 1 Ga at 1.86 Å, 2 Lu at 2.18–2.33 Å, 1 La at 2.59 Å
O ×4 at 0.1903 0.5904 0.2135; neighbours 1 Ga at 1.86 Å, 3 Lu at 2.17–2.52 Å
O ×4 at 0.7191 0.3067 0.3740; neighbours 1 Ga at 1.85 Å, 1 Lu at 2.19 Å, 2 La at 2.47–2.55 Å
O ×4 at 0.7173 0.1943 0.5619; neighbours 1 Ga at 1.86 Å, 1 Lu at 2.21 Å, 2 La at 2.48–2.57 Å
O ×4 at 0.4072 0.7842 0.8507; neighbours 1 Ga at 1.86 Å, 1 Lu at 2.19 Å, 2 La at 2.49–2.56 Å
O ×4 at 0.0937 0.2180 0.5366; neighbours 1 Ga at 1.86 Å, 1 Lu at 2.19 Å, 2 La at 2.47–2.55 Å
O ×4 at 0.1935 0.0941 0.1582; neighbours 1 Ga at 1.86 Å, 1 Lu at 2.20 Å, 2 La at 2.50–2.57 Å
O ×4 at 0.8049 0.4054 0.2693; neighbours 1 Ga at 1.86 Å, 1 Lu at 2.21 Å, 2 La at 2.49–2.59 Å
Volume 1069.3 Å³ per formula unit, formation energy -25728 kJ/mol

---

### Hf2TcNi
Space group P4/mmm (No. 123), 4 atoms in the conventional cell
Cell: a = 4.496 Å, c = 3.267 Å
Hf ×2 at 0.5000 0.0000 0.0000; neighbours 4 Ni at 2.78 Å, 4 Tc at 2.78 Å, 6 Hf at 3.18–3.27 Å
Tc ×1 at 0.0000 0.0000 0.5000; neighbours 8 Hf at 2.78 Å, 4 Ni at 3.18 Å, 2 Tc at 3.27 Å
Ni ×1 at 0.5000 0.5000 0.5000; neighbours 8 Hf at 2.78 Å, 4 Tc at 3.18 Å
Volume 66.0 Å³ per formula unit, formation energy -196 kJ/mol
Same arrangement of atoms: Sc2CuAg, Zr2TcCu, Rh2ZnSn, Hf2MoZn


## Relaxed crystal structures (±0.05 eV per atom)

### CrIr
Space group P-6m2 (No. 187), 2 atoms in the conventional cell
Cell: a = 2.674 Å, c = 4.218 Å
Cr ×1 at 0.3333 0.6667 0.0000; neighbours 6 Ir at 2.61 Å, 6 Cr at 2.67 Å
Ir ×1 at 0.0000 0.0000 0.5000; neighbours 6 Cr at 2.61 Å, 6 Ir at 2.67 Å
Volume 26.1 Å³ per formula unit, formation energy -0.32 eV per formula unit

---

### Hg3H4I2O12
Space group P2_1/c (No. 14), 84 atoms in the conventional cell
Cell: a = 9.205 Å, b = 13.827 Å, c = 9.253 Å, β = 90.95 °
Hg ×4 at 0.5727 0.0716 0.8621; neighbours 4 O at 2.03–2.74 Å
Hg ×4 at 0.6913 0.4712 0.0045; neighbours 5 O at 2.04–2.74 Å
Hg ×4 at 0.2196 0.3809 0.5440; neighbours 3 O at 2.00–2.58 Å
H ×4 at 0.3503 0.7544 0.0109; neighbours 1 O at 0.99 Å
H ×4 at 0.6792 0.3975 0.6218; neighbours 1 O at 0.99 Å
H ×4 at 0.2129 0.2898 0.0914; neighbours 1 O at 0.97 Å
H ×4 at 0.4430 0.1884 0.5543; neighbours 1 O at 0.99 Å
I ×4 at 0.4969 0.8143 0.7131; neighbours 5 O at 1.92–1.99 Å
I ×4 at 0.9665 0.1356 0.6835; neighbours 4 O at 1.78–2.44 Å
O ×4 at 0.5361 0.4511 0.8477; neighbours 1 I at 1.99 Å, 3 Hg at 2.04–2.74 Å
O ×4 at 0.6721 0.2867 0.9043; neighbours 1 H at 0.99 Å, 1 I at 1.92 Å, 1 Hg at 2.72 Å
O ×4 at 0.4996 0.6793 0.7707; neighbours 1 I at 1.94 Å, 1 Hg at 2.04 Å
O ×4 at 0.6645 0.9931 0.0256; neighbours 3 Hg at 2.00–2.59 Å
O ×4 at 0.6542 0.3286 0.6371; neighbours 1 H at 0.99 Å, 1 I at 1.99 Å
O ×4 at 0.6063 0.7874 0.5344; neighbours 1 H at 0.99 Å, 1 I at 1.99 Å
O ×4 at 0.8209 0.0369 0.6860; neighbours 1 I at 1.91 Å, 1 Hg at 2.05 Å
O ×4 at 0.9962 0.1357 0.8737; neighbours 1 I at 1.78 Å, 1 Hg at 2.58 Å
O ×4 at 0.9585 0.3601 0.8211; neighbours 1 O at 1.21 Å
O ×4 at 0.1119 0.0651 0.6149; neighbours 1 I at 1.78 Å, 1 Hg at 2.50 Å
O ×4 at 0.1528 0.2575 0.6396; neighbours 1 H at 0.97 Å, 1 Hg at 2.02 Å, 1 I at 2.44 Å
O ×4 at 0.9397 0.1000 0.2064; neighbours 1 O at 1.21 Å
Volume 294.4 Å³ per formula unit, formation energy -9.79 eV per formula unit

---

### Cs3Mn4P12O36
Space group Cm (No. 8), 110 atoms in the conventional cell
Cell: a = 16.161 Å, b = 9.981 Å, c = 12.380 Å, β = 127.57 °
Cs ×2 at 0.9970 0.0000 0.4999; neighbours 14 O at 3.07–3.92 Å
Cs ×4 at 0.0009 0.7834 0.9989; neighbours 13 O at 3.03–4.03 Å
Mn ×2 at 0.7971 0.0000 0.5925; neighbours 6 O at 2.11–2.18 Å
Mn ×2 at 0.7065 0.5000 0.4114; neighbours 6 O at 1.91–2.07 Å
Mn ×2 at 0.7460 0.5000 0.9258; neighbours 6 O at 2.13–2.23 Å
Mn ×2 at 0.7459 0.0000 0.0736; neighbours 6 O at 2.13–2.20 Å
P ×4 at 0.8726 0.7097 0.2032; neighbours 4 O at 1.48–1.60 Å
P ×4 at 0.1273 0.7062 0.7984; neighbours 4 O at 1.48–1.61 Å
P ×4 at 0.5995 0.2070 0.3726; neighbours 4 O at 1.47–1.61 Å
P ×4 at 0.9034 0.7014 0.6248; neighbours 4 O at 1.48–1.62 Å
P ×2 at 0.6632 0.0000 0.2665; neighbours 4 O at 1.48–1.60 Å
P ×2 at 0.8320 0.5000 0.7225; neighbours 4 O at 1.47–1.59 Å
P ×2 at 0.2382 0.0000 0.1818; neighbours 4 O at 1.48–1.57 Å
P ×2 at 0.2704 0.5000 0.8352; neighbours 4 O at 1.48–1.59 Å
O ×4 at 0.9884 0.6697 0.3324; neighbours 2 P at 1.59 Å, 1 Cs at 3.85 Å
O ×4 at 0.0139 0.6573 0.6673; neighbours 2 P at 1.59–1.61 Å, 1 Cs at 3.92 Å
O ×4 at 0.8544 0.8525 0.2142; neighbours 1 P at 1.48 Å, 1 Mn at 2.13 Å, 1 Cs at 3.17 Å
O ×4 at 0.1408 0.8506 0.7848; neighbours 1 P at 1.48 Å, 1 Mn at 2.13 Å, 1 Cs at 3.17 Å
O ×4 at 0.8119 0.6253 0.2454; neighbours 2 P at 1.57–1.60 Å
O ×4 at 0.1950 0.6254 0.7663; neighbours 2 P at 1.59 Å, 1 Cs at 4.03 Å
O ×4 at 0.3511 0.1551 0.0767; neighbours 1 P at 1.49 Å, 1 Mn at 2.21 Å, 1 Cs at 3.36 Å
O ×4 at 0.1445 0.6560 0.9236; neighbours 1 P at 1.49 Å, 1 Mn at 2.20 Å, 1 Cs at 3.24 Å
O ×4 at 0.0971 0.8522 0.3415; neighbours 1 P at 1.49 Å, 1 Mn at 2.05 Å, 2 Cs at 3.54–3.58 Å
O ×4 at 0.9081 0.8461 0.6525; neighbours 1 P at 1.48 Å, 1 Mn at 2.12 Å, 2 Cs at 3.36–3.63 Å
O ×4 at 0.6799 0.1546 0.5103; neighbours 1 P at 1.47 Å, 1 Mn at 2.16 Å
O ×4 at 0.8218 0.6436 0.4884; neighbours 1 P at 1.49 Å, 1 Mn at 2.07 Å
O ×4 at 0.5983 0.1256 0.2598; neighbours 2 P at 1.60 Å, 1 Cs at 3.03 Å
O ×4 at 0.8983 0.6249 0.7358; neighbours 2 P at 1.59–1.62 Å, 1 Cs at 3.05 Å
O ×2 at 0.6464 0.0000 0.1346; neighbours 1 P at 1.48 Å, 1 Mn at 2.15 Å, 2 Cs at 3.40 Å
O ×2 at 0.8318 0.5000 0.8412; neighbours 1 P at 1.47 Å, 1 Mn at 2.19 Å, 2 Cs at 3.57 Å
O ×2 at 0.7697 0.0000 0.3971; neighbours 1 P at 1.48 Å, 1 Mn at 2.18 Å, 1 Cs at 3.07 Å
O ×2 at 0.7284 0.5000 0.5817; neighbours 1 P at 1.51 Å, 1 Mn at 1.91 Å, 1 Cs at 3.22 Å
O ×2 at 0.6768 0.5000 0.2367; neighbours 1 P at 1.51 Å, 1 Mn at 1.91 Å, 2 Cs at 3.35 Å
O ×2 at 0.8368 0.0000 0.7897; neighbours 1 P at 1.48 Å, 1 Mn at 2.11 Å, 2 Cs at 3.17 Å
O ×2 at 0.1725 0.0000 0.0309; neighbours 1 P at 1.48 Å, 1 Mn at 2.23 Å, 2 Cs at 3.34 Å
O ×2 at 0.3270 0.5000 0.9847; neighbours 1 P at 1.48 Å, 1 Mn at 2.17 Å, 2 Cs at 3.46 Å
Volume 791.4 Å³ per formula unit, formation energy -137.23 eV per formula unit

---

### Mg16Al12Ga
Space group R3m (No. 160), 87 atoms in the conventional cell
Cell: a = 14.733 Å, c = 9.132 Å
Mg ×9 at 0.9001 0.0999 0.5064; neighbours 5 Al at 2.94–3.15 Å, 1 Ga at 2.99 Å, 6 Mg at 3.08–3.21 Å
Mg ×3 at 0.0000 0.0000 0.9970; neighbours 1 Ga at 2.93 Å, 3 Mg at 3.13 Å, 12 Al at 3.17–3.24 Å
Mg ×9 at 0.2179 0.7821 0.7809; neighbours 4 Mg at 3.02–3.13 Å, 6 Al at 3.05–3.11 Å
Mg ×9 at 0.1326 0.8674 0.5518; neighbours 5 Al at 2.93–3.13 Å, 7 Mg at 3.02–3.14 Å
Mg ×18 at 0.6797 0.0401 0.6386; neighbours 5 Al at 2.86–3.12 Å, 7 Mg at 3.03–3.21 Å
Al ×9 at 0.0626 0.9374 0.2969; neighbours 3 Al at 2.68–2.77 Å, 8 Mg at 2.93–3.17 Å
Al ×9 at 0.7916 0.2084 0.3943; neighbours 3 Al at 2.68–2.74 Å, 8 Mg at 2.95–3.24 Å
Al ×18 at 0.1494 0.6677 0.4841; neighbours 3 Al at 2.70–2.74 Å, 7 Mg at 2.86–3.17 Å, 1 Ga at 3.01 Å
Ga ×3 at 0.0000 0.0000 0.6765; neighbours 4 Mg at 2.93–2.99 Å, 6 Al at 3.01 Å
Volume 572.2 Å³ per formula unit, formation energy -0.78 eV per formula unit

---

### Fe23C6
Space group Fm-3m (No. 225), 116 atoms in the conventional cell
Cell: a = 10.466 Å
Fe ×4 at 0.5000 0.0000 0.0000; neighbours 12 Fe at 2.52 Å
Fe ×8 at 0.2500 0.2500 0.2500; neighbours 16 Fe at 2.43–2.87 Å
Fe ×32 at 0.3839 0.3839 0.1161; neighbours 3 C at 2.06 Å, 13 Fe at 2.43–3.44 Å
Fe ×48 at 0.1702 0.1702 0.5000; neighbours 2 C at 2.10 Å, 12 Fe at 2.36–2.87 Å
C ×24 at 0.5000 0.5000 0.7760; neighbours 8 Fe at 2.06–2.10 Å
Volume 286.6 Å³ per formula unit, formation energy 2.17 eV per formula unit

---

### Rb2CO3
Space group P2_1/c (No. 14), 24 atoms in the conventional cell
Cell: a = 5.823 Å, b = 10.037 Å, c = 7.215 Å, β = 98.82 °
Rb ×4 at 0.2644 0.2698 0.0279; neighbours 6 O at 2.75–2.97 Å
Rb ×4 at 0.2409 0.9178 0.1986; neighbours 9 O at 2.94–3.46 Å
C ×4 at 0.2464 0.5826 0.2560; neighbours 3 O at 1.29 Å
O ×4 at 0.0681 0.8475 0.7824; neighbours 1 C at 1.29 Å, 5 Rb at 2.80–3.10 Å
O ×4 at 0.4077 0.8659 0.6749; neighbours 1 C at 1.29 Å, 5 Rb at 2.75–3.46 Å
O ×4 at 0.2628 0.4608 0.3142; neighbours 1 C at 1.29 Å, 5 Rb at 2.78–3.05 Å
Volume 104.2 Å³ per formula unit, formation energy -11.83 eV per formula unit

---

### RbCa2Nb3O10
Space group P4/mmm (No. 123), 16 atoms in the conventional cell
Cell: a = 3.895 Å, c = 14.905 Å
Rb ×1 at 0.5000 0.5000 0.5000; neighbours 8 O at 3.12 Å
Ca ×2 at 0.5000 0.5000 0.8505; neighbours 12 O at 2.50–2.96 Å
Nb ×1 at 0.0000 0.0000 0.0000; neighbours 6 O at 1.93–1.95 Å
Nb ×2 at 0.0000 0.0000 0.2829; neighbours 6 O at 1.76–2.28 Å
O ×2 at 0.0000 0.0000 0.5988; neighbours 1 Nb at 1.76 Å, 4 Rb at 3.12 Å
O ×4 at 0.5000 0.0000 0.7458; neighbours 2 Nb at 1.99 Å, 2 Ca at 2.50 Å
O ×2 at 0.0000 0.5000 0.0000; neighbours 2 Nb at 1.95 Å, 4 Ca at 2.96 Å
O ×2 at 0.0000 0.0000 0.1296; neighbours 2 Nb at 1.93–2.28 Å, 4 Ca at 2.77 Å
Volume 226.1 Å³ per formula unit, formation energy -48.19 eV per formula unit

---

### MgRh2Zn
Space group Fm-3m (No. 225), 16 atoms in the conventional cell
Cell: a = 6.054 Å
Mg ×4 at 0.0000 0.5000 0.5000; neighbours 8 Rh at 2.62 Å, 6 Zn at 3.03 Å
Zn ×4 at 0.5000 0.5000 0.5000; neighbours 8 Rh at 2.62 Å, 6 Mg at 3.03 Å
Rh ×8 at 0.7500 0.2500 0.2500; neighbours 4 Mg at 2.62 Å, 4 Zn at 2.62 Å, 6 Rh at 3.03 Å
Volume 55.5 Å³ per formula unit, formation energy -1.69 eV per formula unit